Crystal structure (computed, from a machine-learned potential, ±0.04 eV per atom)

U2NBr2
Space group P4/mmm (No. 123), 5 atoms in the conventional cell
Cell: a = 3.645 Å, c = 12.963 Å
U ×2; neighbours 1 N at 2.00 Å, 1 Br at 2.63 Å
Br ×2; neighbours 1 U at 2.63 Å
N ×1; neighbours 2 U at 2.00 Å
Volume 172.2 Å³ per formula unit, formation energy -1.08 eV per formula unit